Crystal structures (calculated, ±4 kJ/mol per atom)

BaTiS3
Space group C222_1 (No. 20), 20 atoms in the conventional cell
Cell: a = 6.726 Å, b = 11.624 Å, c = 5.739 Å
Ba ×4 at 0.0000 0.1707 0.2500; neighbours 12 S at 3.33–3.54 Å
Ti ×4 at 0.5454 0.0000 0.5000; neighbours 6 S at 2.28–2.61 Å
S ×4 at 0.0000 0.6654 0.2500; neighbours 2 Ti at 2.42 Å, 4 Ba at 3.36–3.44 Å
S ×8 at 0.2466 0.0829 0.7358; neighbours 2 Ti at 2.28–2.61 Å, 4 Ba at 3.33–3.54 Å
Volume 112.2 Å³ per formula unit, formation energy -924 kJ/mol

Ba3TiS5
Space group I4/mcm (No. 140), 36 atoms in the conventional cell
Cell: a = 8.397 Å, c = 13.731 Å
Ba ×8 at 0.6607 0.1607 0.0000; neighbours 8 S at 3.07–3.34 Å
Ba ×4 at 0.5000 0.5000 0.2500; neighbours 10 S at 3.43–3.47 Å
Ti ×4 at 0.5000 0.0000 0.2500; neighbours 4 S at 2.23 Å
S ×16 at 0.8503 0.3503 0.1517; neighbours 1 Ti at 2.23 Å, 5 Ba at 3.07–3.47 Å
S ×4 at 0.5000 0.5000 0.5000; neighbours 6 Ba at 3.15–3.43 Å
Volume 242.0 Å³ per formula unit, formation energy -1887 kJ/mol

BaU2S5
Space group Pnma (No. 62), 32 atoms in the conventional cell
Cell: a = 12.769 Å, b = 8.016 Å, c = 7.339 Å
Ba ×4 at 0.5052 0.2500 0.0705; neighbours 8 S at 2.92–3.87 Å
U ×8 at 0.8195 0.9991 0.0098; neighbours 8 S at 2.63–3.06 Å
S ×4 at 0.7817 0.2500 0.2867; neighbours 4 U at 2.89 Å, 2 Ba at 3.04–3.87 Å
S ×4 at 0.6865 0.2500 0.8071; neighbours 4 U at 2.96–3.02 Å, 1 Ba at 3.02 Å
S ×4 at 0.5004 0.2500 0.4864; neighbours 4 U at 3.05 Å, 1 Ba at 3.05 Å
S ×8 at 0.6311 0.5408 0.1650; neighbours 2 U at 2.63–2.68 Å, 2 Ba at 2.92–2.97 Å
Volume 187.8 Å³ per formula unit, formation energy -1361 kJ/mol

BaVS3
Space group Cc (No. 9), 20 atoms in the conventional cell
Cell: a = 6.767 Å, b = 11.427 Å, c = 5.613 Å, β = 90.34 °
Ba ×4 at 0.5027 0.1608 0.7471; neighbours 12 S at 3.27–3.51 Å
V ×4 at 0.5027 0.5293 0.5175; neighbours 6 S at 2.15–2.77 Å
S ×4 at 0.5029 0.6763 0.7557; neighbours 2 V at 2.15–2.77 Å, 4 Ba at 3.33–3.41 Å
S ×4 at 0.7619 0.9190 0.7320; neighbours 2 V at 2.35–2.39 Å, 4 Ba at 3.27–3.51 Å
S ×4 at 0.2437 0.9190 0.7354; neighbours 2 V at 2.35–2.39 Å, 4 Ba at 3.27–3.48 Å
Volume 108.5 Å³ per formula unit, formation energy -767 kJ/mol

BaV10S16
Space group P1 (No. 1), 27 atoms in the conventional cell
Cell: a = 6.492 Å, b = 8.816 Å, c = 9.040 Å, α = 98.95 °, β = 110.99 °, γ = 100.64 °
Ba ×1 at 0.0001 0.9993 0.0022; neighbours 10 S at 3.14–3.27 Å
V ×1 at 0.0323 0.4217 0.8599; neighbours 6 S at 2.28–2.50 Å
V ×1 at 0.5360 0.4185 0.8570; neighbours 6 S at 2.28–2.51 Å
V ×1 at 0.4661 0.5796 0.1416; neighbours 6 S at 2.28–2.49 Å
V ×1 at 0.9656 0.5794 0.1416; neighbours 6 S at 2.28–2.52 Å
V ×1 at 0.9808 0.0010 0.5000; neighbours 6 S at 2.32–2.43 Å
V ×1 at 0.5190 0.0007 0.4993; neighbours 6 S at 2.32–2.43 Å
V ×1 at 0.6815 0.7077 0.5099; neighbours 6 S at 2.27–2.57 Å
V ×1 at 0.1798 0.7011 0.5086; neighbours 6 S at 2.27–2.54 Å
V ×1 at 0.8188 0.2961 0.4920; neighbours 6 S at 2.28–2.55 Å
V ×1 at 0.3202 0.2941 0.4895; neighbours 6 S at 2.25–2.56 Å
S ×1 at 0.0529 0.8330 0.6877; neighbours 3 V at 2.30–2.40 Å, 1 Ba at 3.15 Å
S ×1 at 0.5508 0.8331 0.6877; neighbours 3 V at 2.30–2.40 Å, 1 Ba at 3.15 Å
S ×1 at 0.4526 0.1673 0.3109; neighbours 3 V at 2.29–2.39 Å, 1 Ba at 3.14 Å
S ×1 at 0.9442 0.1684 0.3126; neighbours 3 V at 2.30–2.39 Å, 1 Ba at 3.14 Å
S ×1 at 0.6989 0.4809 0.6575; neighbours 5 V at 2.46–2.57 Å
S ×1 at 0.1990 0.4786 0.6578; neighbours 5 V at 2.46–2.54 Å
S ×1 at 0.8003 0.5198 0.3427; neighbours 5 V at 2.45–2.55 Å
S ×1 at 0.3018 0.5201 0.3418; neighbours 5 V at 2.45–2.56 Å
S ×1 at 0.6664 0.6799 0.9945; neighbours 3 V at 2.28–2.34 Å, 1 Ba at 3.19 Å
S ×1 at 0.1705 0.6824 0.9967; neighbours 3 V at 2.28–2.34 Å, 1 Ba at 3.19 Å
S ×1 at 0.8299 0.3182 0.0058; neighbours 3 V at 2.28–2.34 Å, 1 Ba at 3.20 Å
S ×1 at 0.3327 0.3185 0.0027; neighbours 3 V at 2.28–2.35 Å, 1 Ba at 3.21 Å
S ×1 at 0.8793 0.1518 0.6846; neighbours 4 V at 2.28–2.45 Å, 1 Ba at 3.26 Å
S ×1 at 0.3730 0.1439 0.6731; neighbours 4 V at 2.25–2.51 Å
S ×1 at 0.6207 0.8493 0.3157; neighbours 4 V at 2.27–2.44 Å
S ×1 at 0.1267 0.8555 0.3264; neighbours 4 V at 2.27–2.52 Å, 1 Ba at 3.27 Å
Volume 460.7 Å³ per formula unit, formation energy -3194 kJ/mol

Ba2ZnS3
Space group Pnma (No. 62), 24 atoms in the conventional cell
Cell: a = 11.969 Å, b = 4.182 Å, c = 12.552 Å
Ba ×4 at 0.4889 0.7500 0.3258; neighbours 7 S at 3.12–3.20 Å
Ba ×4 at 0.8269 0.7500 0.5173; neighbours 8 S at 3.18–4.09 Å
Zn ×4 at 0.7455 0.7500 0.8028; neighbours 4 S at 2.32–2.44 Å
S ×4 at 0.9409 0.2500 0.3599; neighbours 1 Zn at 2.34 Å, 5 Ba at 3.18 Å
S ×4 at 0.2235 0.7500 0.2930; neighbours 2 Zn at 2.44 Å, 5 Ba at 3.18–4.09 Å
S ×4 at 0.6347 0.2500 0.4477; neighbours 1 Zn at 2.32 Å, 5 Ba at 3.12–3.23 Å
Volume 157.1 Å³ per formula unit, formation energy -1159 kJ/mol

Ba6Zn6ZrS14
Space group I4/mcm (No. 140), 108 atoms in the conventional cell
Cell: a = 16.252 Å, c = 9.828 Å
Ba ×8 at 0.2287 0.2713 0.0000; neighbours 8 S at 3.11–3.56 Å
Ba ×16 at 0.0000 0.1971 0.7500; neighbours 9 S at 3.20–3.53 Å
Zr ×4 at 0.5000 0.5000 0.5000; neighbours 6 S at 2.46–2.59 Å
Zn ×16 at 0.0897 0.4103 0.8500; neighbours 4 S at 2.28–2.35 Å
Zn ×8 at 0.8827 0.6173 0.5000; neighbours 4 S at 2.36 Å
S ×16 at 0.0162 0.3253 0.0000; neighbours 3 Zn at 2.35 Å, 3 Ba at 3.23–3.56 Å
S ×16 at 0.1694 0.3306 0.7080; neighbours 2 Zn at 2.30–2.37 Å, 4 Ba at 3.11–3.53 Å
S ×16 at 0.6132 0.6121 0.5000; neighbours 1 Zr at 2.59 Å, 5 Ba at 3.20–3.37 Å
S ×4 at 0.5000 0.5000 0.2500; neighbours 2 Zr at 2.46 Å, 4 Ba at 3.20 Å
S ×4 at 0.0000 0.5000 0.7500; neighbours 4 Zn at 2.28 Å
Volume 649.0 Å³ per formula unit, formation energy -4621 kJ/mol

Ba3Zr2S7
Space group I4/mmm (No. 139), 24 atoms in the conventional cell
Cell: a = 4.970 Å, c = 25.474 Å
Ba ×4 at 0.0000 0.0000 0.1806; neighbours 9 S at 3.08–3.54 Å
Ba ×2 at 0.0000 0.0000 0.0000; neighbours 12 S at 3.48–3.51 Å
Zr ×4 at 0.5000 0.5000 0.8996; neighbours 6 S at 2.49–2.56 Å
S ×8 at 0.5000 0.0000 0.0957; neighbours 2 Zr at 2.49 Å, 4 Ba at 3.29–3.48 Å
S ×2 at 0.5000 0.5000 0.0000; neighbours 2 Zr at 2.56 Å, 4 Ba at 3.51 Å
S ×4 at 0.5000 0.5000 0.8015; neighbours 1 Zr at 2.50 Å, 5 Ba at 3.08–3.54 Å
Volume 314.6 Å³ per formula unit, formation energy -2510 kJ/mol

Crystal structures (±0.05 eV/atom)

### Ba2ZrS4
Space group I4/mmm (No. 139), 14 atoms in the conventional cell
Cell: a = 4.936 Å, c = 15.681 Å
Ba ×4 at 0.0000 0.0000 0.6415
Zr ×2 at 0.0000 0.0000 0.0000
S ×4 at 0.5000 0.0000 0.5000
S ×4 at 0.0000 0.0000 0.8365
Volume 191.0 Å³ per formula unit, formation energy -2.216 eV/atom

### Ba3Zr2S7
Space group P4_2/mnm (No. 136), 48 atoms in the conventional cell
Cell: a = 7.069 Å, c = 25.180 Å
Ba ×4 at 0.7545 0.2455 0.5000
Ba ×8 at 0.2640 0.7360 0.6808
Zr ×8 at 0.2493 0.2493 0.6000
S ×8 at 0.5000 0.0000 0.4048
S ×4 at 0.0000 0.0000 0.6120
S ×8 at 0.2845 0.2845 0.6983
S ×4 at 0.5000 0.5000 0.4183
S ×4 at 0.7937 0.7937 0.5000
Volume 314.6 Å³ per formula unit, formation energy -2.177 eV/atom

### Ba2Sb3
Space group P2_1/c (No. 14), 40 atoms in the conventional cell
Cell: a = 6.907 Å, b = 13.379 Å, c = 15.739 Å, β = 90.25 °
Ba ×4 at 0.5261 0.4743 0.2544
Ba ×4 at 0.0230 0.2261 0.7389
Ba ×4 at 0.2512 0.1268 0.4921
Ba ×4 at 0.7525 0.3779 0.4919
Sb ×4 at 0.2414 0.3835 0.4196
Sb ×4 at 0.0041 0.0224 0.1680
Sb ×4 at 0.8981 0.4517 0.8430
Sb ×4 at 0.5891 0.2054 0.3354
Sb ×4 at 0.7402 0.3663 0.0704
Sb ×4 at 0.4906 0.2275 0.1584
Volume 181.8 Å³ per formula unit, formation energy -1.019 eV/atom

### Ba11Sb10
Space group Immm (No. 71), 84 atoms in the conventional cell
Cell: a = 12.613 Å, b = 13.152 Å, c = 19.359 Å
Ba ×8 at 0.0000 0.3235 0.1107
Ba ×4 at 0.0000 0.0000 0.1487
Ba ×8 at 0.0000 0.2520 0.3140
Ba ×8 at 0.3278 0.0000 0.0994
Ba ×8 at 0.2492 0.0000 0.3046
Ba ×8 at 0.8235 0.8336 0.5000
Sb ×4 at 0.0000 0.0000 0.3861
Sb ×4 at 0.5000 0.0000 0.2450
Sb ×4 at 0.0000 0.3483 0.5000
Sb ×4 at 0.6147 0.0000 0.5000
Sb ×16 at 0.2143 0.2110 0.1839
Sb ×8 at 0.1102 0.1308 0.0000
Volume 802.8 Å³ per formula unit, formation energy -1.212 eV/atom